## Crystal structure (computed, machine-learned potential, ±3 kJ/mol per atom)

### RbK2ScF6
Space group Fm-3m (No. 225), 40 atoms in the conventional cell
Cell: a = 9.156 Å
K ×8 at 0.7500 0.2500 0.2500
Rb ×4 at 0.0000 0.5000 0.0000
Sc ×4 at 0.0000 0.5000 0.5000
F ×24 at 0.7183 0.5000 0.0000
Volume 191.9 Å³ per formula unit, formation energy -3358 kJ/mol
Same arrangement of atoms: CsK2AlBr6, Cs2RbInBr6, Cs2TlScF6, Ca2LuVO6